## Crystal structure (calculated, from a machine-learned potential, ±0.05 eV/atom)

### SrH18O10
Space group P4/ncc (No. 130), 116 atoms in the conventional cell, origin choice 2
Cell: a = 8.938 Å, c = 11.435 Å
Sr ×4 at 0.2500 0.7500 0.7500; neighbours 8 O at 2.60–2.62 Å
H ×16 at 0.9595 0.3405 0.4610; neighbours 1 O at 0.98 Å
H ×16 at 0.0763 0.3069 0.3626; neighbours 1 O at 1.00 Å
H ×16 at 0.9537 0.0127 0.3681; neighbours 1 O at 0.98 Å
H ×4 at 0.2500 0.2500 0.0110; neighbours 1 O at 0.97 Å
H ×4 at 0.2500 0.2500 0.2570; neighbours 1 O at 0.97 Å
H ×16 at 0.3044 0.0752 0.1195; neighbours 1 O at 1.00 Å
O ×16 at 0.9737 0.3475 0.3766; neighbours 2 H at 0.98–1.00 Å, 1 Sr at 2.62 Å
O ×16 at 0.9718 0.3459 0.6240; neighbours 2 H at 0.98–1.00 Å, 1 Sr at 2.60 Å
O ×4 at 0.2500 0.2500 0.8416; neighbours 1 H at 0.97 Å
O ×4 at 0.2500 0.2500 0.5956; neighbours 1 H at 0.97 Å
Volume 228.4 Å³ per formula unit, formation energy −1.293 eV/atom